## Relaxed crystal structures (calculated, from a machine-learned potential, ±0.7 kcal/mol per atom)

CoN6Cl2O2
Space group P2_1/c (No. 14), 44 atoms in the conventional cell
Cell: a = 7.321 Å, b = 11.926 Å, c = 11.165 Å, β = 123.82 °
Co ×4 at 0.4189 0.3664 0.5738; neighbours 3 N at 1.65–2.05 Å, 1 Cl at 2.37 Å
N ×4 at 0.0700 0.6535 0.2942; neighbours 1 N at 1.12 Å, 1 O at 1.18 Å
N ×4 at 0.7929 0.4492 0.0544; neighbours 1 N at 1.10 Å
N ×4 at 0.2471 0.2636 0.5452; neighbours 1 O at 1.17 Å, 1 Co at 1.65 Å
N ×4 at 0.4428 0.5131 0.6434; neighbours 2 Cl at 1.73–1.75 Å, 1 Co at 1.88 Å
N ×4 at 0.6576 0.3927 0.9802; neighbours 1 N at 1.10 Å
N ×4 at 0.7515 0.3529 0.6662; neighbours 1 N at 1.12 Å, 1 Co at 2.05 Å
Cl ×4 at 0.3697 0.1100 0.8466; neighbours 1 N at 1.75 Å, 1 Co at 2.37 Å
Cl ×4 at 0.7713 0.0877 0.8709; neighbours 1 N at 1.73 Å
O ×4 at 0.8832 0.6613 0.2516; neighbours 1 N at 1.18 Å
O ×4 at 0.8886 0.6961 0.9877; neighbours 1 N at 1.17 Å
Volume 202.5 Å³ per formula unit, formation energy 64 kcal/mol

CoN6Cl2O2
Space group P-1 (No. 2), 22 atoms in the conventional cell
Cell: a = 7.024 Å, b = 7.373 Å, c = 9.719 Å, α = 102.48 °, β = 106.58 °, γ = 107.47 °
Co ×2 at 0.5230 0.6634 0.6510; neighbours 1 N at 1.74 Å, 3 Cl at 2.08–2.30 Å
N ×2 at 0.4079 0.0071 0.6981; neighbours 2 O at 1.22 Å, 1 N at 1.34 Å
N ×2 at 0.4823 0.8798 0.6328; neighbours 1 N at 1.34 Å, 1 Co at 1.74 Å
N ×2 at 0.0389 0.2373 0.7421; neighbours 1 N at 1.10 Å
N ×2 at 0.0770 0.6743 0.9241; neighbours 1 N at 1.10 Å
N ×2 at 0.9405 0.1631 0.6202; neighbours 1 N at 1.10 Å
N ×2 at 0.1971 0.8032 0.0235; neighbours 1 N at 1.10 Å
Cl ×2 at 0.4456 0.3604 0.1350; neighbours 1 Co at 2.08 Å
Cl ×2 at 0.2400 0.4121 0.4454; neighbours 2 Co at 2.28–2.30 Å
O ×2 at 0.4673 0.1713 0.6798; neighbours 1 N at 1.23 Å
O ×2 at 0.2898 0.9505 0.7639; neighbours 1 N at 1.22 Å
Volume 217.2 Å³ per formula unit, formation energy 13 kcal/mol